Relaxed crystal structures (computed, ±1.2 kcal/mol per atom)

TlOF
Space group Cm (No. 8), 96 atoms in the conventional cell
Cell: a = 10.927 Å, b = 14.557 Å, c = 9.440 Å, β = 121.04 °
Tl ×4 at 0.1001 0.3696 0.7532; neighbours 5 O at 2.12–3.03 Å, 3 F at 2.30–2.50 Å
Tl ×4 at 0.9748 0.7431 0.9821; neighbours 5 O at 2.15–2.43 Å, 3 F at 2.55–2.80 Å
Tl ×2 at 0.7446 0.5000 0.5235; neighbours 4 O at 2.10–2.29 Å, 2 F at 2.25–2.41 Å
Tl ×2 at 0.4641 0.5000 0.9976; neighbours 5 F at 2.14–2.31 Å, 2 O at 2.24 Å
Tl ×4 at 0.1234 0.1309 0.7488; neighbours 6 O at 2.11–2.71 Å, 2 F at 2.62–2.72 Å
Tl ×4 at 0.8640 0.6217 0.2249; neighbours 1 O at 2.08 Å, 7 F at 2.17–3.01 Å
Tl ×2 at 0.2648 0.5000 0.4625; neighbours 2 O at 2.15 Å, 5 F at 2.19–2.39 Å
Tl ×4 at 0.2626 0.7358 0.5356; neighbours 4 O at 2.18–2.25 Å, 3 F at 2.36–2.45 Å
Tl ×4 at 0.9140 0.1363 0.2774; neighbours 3 O at 2.08–2.31 Å, 4 F at 2.31–2.51 Å
Tl ×2 at 0.9639 0.5000 0.9575; neighbours 6 O at 2.15–2.53 Å, 1 F at 2.47 Å
O ×4 at 0.0844 0.6205 0.9721; neighbours 3 Tl at 2.15–2.18 Å
O ×2 at 0.9665 0.5000 0.6914; neighbours 4 Tl at 2.10–2.53 Å
O ×4 at 0.8494 0.6222 0.9967; neighbours 4 Tl at 2.08–2.37 Å
O ×4 at 0.9018 0.1369 0.0498; neighbours 4 Tl at 2.08–3.03 Å
O ×4 at 0.2322 0.2638 0.7503; neighbours 4 Tl at 2.12–2.43 Å
O ×2 at 0.7027 0.5000 0.7369; neighbours 4 Tl at 2.12–2.52 Å
O ×4 at 0.9860 0.2296 0.7562; neighbours 4 Tl at 2.11–2.40 Å
O ×4 at 0.6476 0.6356 0.4968; neighbours 4 Tl at 2.18–2.53 Å
O ×4 at 0.3644 0.6283 0.4665; neighbours 4 Tl at 2.12–2.71 Å
F ×4 at 0.6267 0.5945 0.0222; neighbours 4 Tl at 2.16–2.80 Å
F ×2 at 0.4422 0.5000 0.7410; neighbours 4 Tl at 2.31–2.72 Å
F ×4 at 0.0434 0.7194 0.2846; neighbours 4 Tl at 2.25–2.57 Å
F ×2 at 0.5456 0.5000 0.2718; neighbours 4 Tl at 2.25–2.47 Å
F ×2 at 0.2386 0.5000 0.8268; neighbours 3 Tl at 2.14–2.30 Å
F ×4 at 0.9010 0.3384 0.4653; neighbours 3 Tl at 2.17–2.50 Å
F ×4 at 0.1504 0.5953 0.5341; neighbours 4 Tl at 2.19–3.01 Å
F ×2 at 0.2865 0.5000 0.2236; neighbours 3 Tl at 2.33–2.39 Å
F ×4 at 0.2436 0.7511 0.1843; neighbours 3 Tl at 2.19–2.55 Å
F ×2 at 0.0290 0.5000 0.2494; neighbours 4 Tl at 2.31–2.47 Å
F ×2 at 0.8107 0.5000 0.3160; neighbours 3 Tl at 2.18–2.41 Å
Volume 40.2 Å³ per formula unit, formation energy -91 kcal/mol

Pt3B2
Space group P3m1 (No. 156), 5 atoms in the conventional cell
Cell: a = 3.154 Å, c = 7.136 Å
B ×1 at 0.3333 0.6667 0.3284; neighbours 6 Pt at 2.14–2.36 Å
B ×1 at 0.3333 0.6667 0.7229; neighbours 6 Pt at 2.07–2.24 Å
Pt ×1 at 0.6667 0.3333 0.8621; neighbours 3 B at 2.07 Å, 12 Pt at 2.86–3.15 Å
Pt ×1 at 0.0000 0.0000 0.1718; neighbours 3 B at 2.14 Å, 10 Pt at 2.63–3.15 Å
Pt ×1 at 0.0000 0.0000 0.5397; neighbours 6 B at 2.24–2.36 Å, 10 Pt at 2.63–3.15 Å
Volume 61.5 Å³ per formula unit, formation energy -3 kcal/mol

* * *

Mixtures of solids and their lowest-energy products at 0 K

2 TlF3 + 3 Eu → 2 Tl + 3 EuF2
Formation energies (eV): TlF3 -7.610; Eu 0.000; Tl 0.000; EuF2 -12.493.
ΔE = 2×(0.000) + 3×(-12.493) − 2×(-7.610) − 3×(0.000) ≈ -22.26 ± 0.2 eV

6 P2S3 + 2 SnS → P4S3 + P4S5 + 2 SnP2S6
Formation energies (eV): P2S3 -1.0534; SnS -1.0616; P4S3 -1.1005; P4S5 -1.7896; SnP2S6 -3.2886.
ΔE = 1×(-1.1005) + 1×(-1.7896) + 2×(-3.2886) − 6×(-1.0534) − 2×(-1.0616) ≈ -1.02 ± 0.8 eV

3 Rb2S + 2 Er → 5 Rb + ErS + RbErS2
Formation energies (eV): Rb2S -3.636; Er 0.000; Rb 0.000; ErS -4.516; RbErS2 -8.659.
ΔE = 5×(0.000) + 1×(-4.516) + 1×(-8.659) − 3×(-3.636) − 2×(0.000) ≈ -2.27 ± 0.4 eV

* * *

4 TlF3 + 2 Mo = MoF3 + MoF5 + 4 TlF   −167 ± 8 kcal/mol
ThF4 + Ru: no products of lower energy found
10 PI3 + 30 Hg = 3 Hg2I2 + 6 HgI2 + 2 Hg9P5I6   −366 ± 18 kcal/mol
3 Tb2S3 + 5 P2S3 = 4 P + 6 TbPS4   −75 ± 30 kcal/mol
PrN + Pm = Pr + PmN   −5 ± 6 kcal/mol
PbBr2 + TcBr4: no products of lower energy found